Crystal structures of HoPaO4 (computed, machine-learned potential, ±7 meV/atom)

1) P4/mmm, 75.9 Å³ per formula unit, energy above the lowest 1 meV/atom
   Ho: 8 O at 2.34 Å
   Pa: 8 O at 2.28 Å
   O: 2 Pa at 2.28 Å, 2 Ho at 2.34 Å
2) I4_1/amd, 75.9 Å³ per formula unit, energy above the lowest 0 meV/atom
   Ho: 8 O at 2.34 Å
   Pa: 8 O at 2.28 Å
   O: 2 Pa at 2.28 Å, 2 Ho at 2.34 Å


Crystal structures of PaInO4 (±0.9 kcal/mol)

a) P4/mmm, 73.1 Å³ per formula unit, relative energy 0.1 kcal/mol; a = 3.745 Å, c = 5.216 Å
   Pa (0.500, 0.500, 0.500): 8 O at 2.28 Å
   In (0.000, 0.000, 0.000): 8 O at 2.29 Å
   O (0.500, 0.000, 0.748): 2 Pa at 2.28 Å, 2 In at 2.29 Å

b) I4_1/amd, 73.1 Å³ per formula unit, relative energy 0.0 kcal/mol; a = 5.254 Å, c = 10.596 Å; origin choice 2
   Pa (0.500, 0.250, 0.125): 8 O at 2.27 Å
   In (0.000, 0.750, 0.125): 8 O at 2.29 Å
   O (0.750, 0.002, 0.250): 2 Pa at 2.27 Å, 2 In at 2.29 Å


Relaxed crystal structures (±0.07 eV per atom)

### LuPaRu2
Space group Fm-3m (No. 225), 16 atoms in the conventional cell
Cell: a = 6.737 Å
Lu ×4 at 0.5000 0.0000 0.0000
Pa ×4 at 0.5000 0.0000 0.5000
Ru ×8 at 0.2500 0.2500 0.2500
Volume 76.4 Å³ per formula unit, formation energy -1.99 eV per formula unit
Same arrangement of atoms: TbPd2Cd

---

### PbH12C4N2S4O8
Space group P2_1/c (No. 14), 124 atoms in the conventional cell
Cell: a = 7.681 Å, b = 8.887 Å, c = 20.834 Å, β = 107.45 °
H ×4 at 0.0276 0.9649 0.2295
H ×4 at 0.9562 0.7549 0.3957
H ×4 at 0.1860 0.7107 0.3963
H ×4 at 0.4543 0.6544 0.6822
H ×4 at 0.0606 0.5827 0.4324
H ×4 at 0.4395 0.9234 0.7175
H ×4 at 0.6435 0.5306 0.3266
H ×4 at 0.8816 0.3775 0.7309
H ×4 at 0.7010 0.4442 0.8679
H ×4 at 0.2135 0.8705 0.1432
H ×4 at 0.3204 0.0963 0.6913
H ×4 at 0.0612 0.4899 0.2013
Pb ×4 at 0.6946 0.7829 0.5343
C ×4 at 0.0840 0.6999 0.4227
C ×4 at 0.6118 0.9985 0.3242
C ×4 at 0.9860 0.0464 0.2608
C ×4 at 0.6512 0.4188 0.3488
S ×4 at 0.1734 0.1583 0.3024
S ×4 at 0.4260 0.5770 0.8462
S ×4 at 0.1686 0.7911 0.5007
S ×4 at 0.6130 0.0593 0.9271
N ×4 at 0.3104 0.4386 0.8608
N ×4 at 0.3645 0.7789 0.0375
O ×4 at 0.7467 0.5486 0.4646
O ×4 at 0.8912 0.7285 0.6596
O ×4 at 0.1997 0.9469 0.4882
O ×4 at 0.0435 0.7367 0.0394
O ×4 at 0.6789 0.1677 0.7092
O ×4 at 0.5770 0.5228 0.5838
O ×4 at 0.7447 0.7877 0.7471
O ×4 at 0.4996 0.8468 0.4100
Volume 339.2 Å³ per formula unit, formation energy -17.77 eV per formula unit


Crystal structures of NpPa3 (±3 kJ/mol)

a) I4/mmm, 99.6 Å³ per formula unit, relative energy 0.0 kJ/mol; a = 4.646 Å, c = 9.234 Å
   Np (0.500, 0.500, 0.500): 14 Pa at 3.27–4.62 Å, 4 Np at 4.65 Å
   Pa (0.500, 0.000, 0.750): 14 Pa at 3.27–4.65 Å, 4 Np at 3.27 Å
   Pa (0.000, 0.000, 0.500): 12 Pa at 3.27–4.65 Å, 6 Np at 3.28–4.62 Å
b) P2_1/m, 96.2 Å³ per formula unit, relative energy 0.5 kJ/mol; a = 6.164 Å, b = 5.341 Å, c = 6.605 Å, β = 117.8 °
   Np (0.807, 0.250, 0.111): 12 Pa at 2.97–3.46 Å, 4 Np at 4.27–4.29 Å
   Pa (0.306, 0.250, 0.618): 12 Pa at 3.00–4.33 Å, 4 Np at 3.28–3.46 Å
   Pa (0.811, 0.250, 0.615): 12 Pa at 3.00–4.32 Å, 4 Np at 3.29–3.46 Å
   Pa (0.304, 0.250, 0.112): 4 Np at 2.97–3.10 Å, 12 Pa at 3.27–4.30 Å


Relaxed crystal structures (±0.04 eV per atom)

### PaSiO3
Space group R3m (No. 160), 15 atoms in the conventional cell
Cell: a = 6.096 Å, c = 13.078 Å
Pa ×3 at 0.0000 0.0000 0.7183; neighbours 3 O at 2.09 Å
Si ×3 at 0.0000 0.0000 0.4842; neighbours 3 O at 1.66 Å
O ×9 at 0.1438 0.2877 0.4324; neighbours 1 Si at 1.66 Å, 1 Pa at 2.09 Å
Volume 140.2 Å³ per formula unit, formation energy -12.96 eV per formula unit

---

### SmPaO4
Space group P4/mmm (No. 123), 6 atoms in the conventional cell
Cell: a = 3.800 Å, c = 5.436 Å
Sm ×1 at 0.0000 0.0000 0.0000; neighbours 8 O at 2.38 Å
Pa ×1 at 0.5000 0.5000 0.5000; neighbours 8 O at 2.29 Å
O ×4 at 0.5000 0.0000 0.7357; neighbours 2 Pa at 2.29 Å, 2 Sm at 2.38 Å
Volume 78.5 Å³ per formula unit, formation energy -24.25 eV per formula unit
Same arrangement of atoms: TbPaO4, CeUO4, BaSrI4, ErPaO4

---

### SmPaO4
Space group I4_1/amd (No. 141), 24 atoms in the conventional cell, origin choice 2
Cell: a = 5.410 Å, c = 10.736 Å
Sm ×4 at 0.0000 0.2500 0.8750; neighbours 8 O at 2.38 Å
Pa ×4 at 0.5000 0.7500 0.8750; neighbours 8 O at 2.29 Å
O ×16 at 0.7500 0.4851 0.2500; neighbours 2 Pa at 2.29 Å, 2 Sm at 2.38 Å
Volume 78.6 Å³ per formula unit, formation energy -24.26 eV per formula unit
Same arrangement of atoms: EuPaO4, TbCeO4, PaInO4, ScPaO4

---

### TbPaO4
Space group I4_1/amd (No. 141), 24 atoms in the conventional cell, origin choice 2
Cell: a = 5.365 Å, c = 10.691 Å
Tb ×4 at 0.0000 0.2500 0.8750; neighbours 8 O at 2.36 Å
Pa ×4 at 0.5000 0.7500 0.8750; neighbours 8 O at 2.29 Å
O ×16 at 0.2612 0.5000 0.0000; neighbours 2 Pa at 2.29 Å, 2 Tb at 2.36 Å
Volume 76.9 Å³ per formula unit, formation energy -24.42 eV per formula unit
Same arrangement of atoms: YbPaO4, PaInO4, NaErF4, PuPaO4


Median bond lengths in relaxed crystals

| bond | neighbours | average length, median (Å) | average length, middle 80% (Å) | crystals | example |
| --- | --- | --- | --- | --- | --- |
| Pa(V)–O | 6 | 2.16 | 2.15–2.18 | 11 | CsPaO3 |
| Pa(V)–O | 8 | 2.28 | 2.26–2.30 | 8 | YPaO4 |


APaO4 in P4/mmm (No. 123): A = La, Pr, Dy, Tm, Yb and Lu (±4 kJ/mol per atom)

compound  a (Å)  c (Å)  volume per formula unit (Å³)  energy of formation (kJ/mol)
LaPaO4    3.842  5.611  82.8                          -2320
PrPaO4    3.821  5.519  80.6                          -2329
DyPaO4    3.777  5.351  76.3                          -2360
TmPaO4    3.761  5.304  75.0                          -2363
YbPaO4    3.754  5.290  74.6                          -2297
LuPaO4    3.751  5.277  74.2                          -2357


Crystal structures of PaO2 (±1.9 kJ/mol)

1) Fm-3m, 40.7 Å³ per formula unit, energy above the lowest 0.0 kJ/mol; a = 5.459 Å
   Pa (0.000, 0.000, 0.500): 8 O at 2.36 Å
   O (0.750, 0.750, 0.750): 4 Pa at 2.36 Å

2) P4_2/mnm, 48.8 Å³ per formula unit, energy above the lowest 62.8 kJ/mol; a = 5.167 Å, c = 3.656 Å
   Pa (0.500, 0.500, 0.000): 6 O at 2.27–2.29 Å
   O (0.811, 0.811, 0.000): 3 Pa at 2.27–2.29 Å